# Isostructural Na3QSnSi2SO12, Q = Al, Ga and In, Cc (No. 9) (calculated, ±0.03 eV/atom)

Na3AlSnSi2SO12: a 15.148 Å; b 8.742 Å; c 8.793 Å; β 124.8 °; volume per formula unit 239.2 Å³; formation energy -2.468 eV/atom. Na3GaSnSi2SO12: a 15.250 Å; b 8.812 Å; c 8.825 Å; β 124.9 °; volume per formula unit 243.3 Å³; formation energy -2.316 eV/atom. Na3InSnSi2SO12: a 15.376 Å; b 9.033 Å; c 9.080 Å; β 125.8 °; volume per formula unit 255.6 Å³; formation energy -2.285 eV/atom.

* * *

# Relaxed crystal structures (±3 kJ/mol per atom)

### NaSn3TaSi3S3O24
Space group P1 (No. 1), 105 atoms in the conventional cell
Cell: a = 8.485 Å, b = 8.491 Å, c = 22.878 Å, α = 89.49 °, β = 88.98 °, γ = 60.27 °
Na: neighbours 5 to 6 O at 2.24–2.85 Å
Ta: neighbours 6 O at 1.81–2.30 Å
Si: neighbours 4 O at 1.58–1.68 Å
Sn: neighbours 6 O at 1.90–2.34 Å
S: neighbours 4 O at 1.44–1.50 Å
O: neighbours 0 to 1 S at 1.44–1.50 Å, 0 to 1 Sn at 1.90–2.34 Å, 0 to 1 Si at 1.58–1.68 Å, 0 to 1 Na at 2.24–2.85 Å, 0 to 1 Ta at 1.81–2.30 Å
Volume 477.0 Å³ per formula unit, formation energy -7363 kJ/mol

### Na2Ti2Sn2Si3S3O24
Space group P1 (No. 1), 108 atoms in the conventional cell
Cell: a = 8.536 Å, b = 8.541 Å, c = 22.227 Å, α = 89.47 °, β = 89.06 °, γ = 60.13 °
Na: neighbours 5 to 6 O at 2.26–2.95 Å
Ti: neighbours 6 O at 1.75–2.35 Å
Si: neighbours 4 O at 1.58–1.68 Å
Sn: neighbours 6 O at 1.91–2.33 Å
S: neighbours 4 O at 1.44–1.50 Å
O: neighbours 0 to 1 Si at 1.58–1.68 Å, 0 to 1 Sn at 1.91–2.33 Å, 0 to 1 S at 1.44–1.50 Å, 0 to 1 Na at 2.26–2.95 Å, 0 to 1 Ti at 1.75–2.35 Å
Volume 468.4 Å³ per formula unit, formation energy -8107 kJ/mol

### Na2Ti4Sn4Si5S7O48
Space group P1 (No. 1), 210 atoms in the conventional cell
Cell: a = 8.514 Å, b = 14.737 Å, c = 22.113 Å, α = 90.10 °, β = 90.09 °, γ = 90.06 °
Na: neighbours 5 to 8 O at 2.28–3.05 Å
Ti: neighbours 6 O at 1.71–2.23 Å
Si: neighbours 4 O at 1.57–1.67 Å
Sn: neighbours 6 O at 1.90–2.18 Å
S: neighbours 4 O at 1.44–1.51 Å
O: neighbours 0 to 1 Si at 1.57–1.67 Å, 0 to 1 Ti at 1.71–2.23 Å, 0 to 1 S at 1.44–1.51 Å, 0 to 1 Sn at 1.90–2.18 Å, 0 to 1 Na at 2.28–3.05 Å
Volume 924.9 Å³ per formula unit, formation energy -15086 kJ/mol

### Na3YSnSi2SO12
Space group Cc (No. 9), 80 atoms in the conventional cell
Cell: a = 15.360 Å, b = 9.220 Å, c = 9.316 Å, β = 126.12 °
Na ×4 at 0.3260 0.9276 0.3892; neighbours 8 O at 2.32–3.01 Å
Na ×4 at 0.1671 0.4344 0.1049; neighbours 7 O at 2.37–2.88 Å
Na ×4 at 0.2231 0.2129 0.4486; neighbours 5 O at 2.30–2.60 Å
Y ×4 at 0.6056 0.7415 0.6457; neighbours 6 O at 2.15–2.35 Å
Si ×4 at 0.1580 0.1055 0.0381; neighbours 4 O at 1.59–1.66 Å
Si ×4 at 0.4982 0.0498 0.7411; neighbours 4 O at 1.60–1.66 Å
Sn ×4 at 0.3999 0.2373 0.3611; neighbours 6 O at 1.94–2.38 Å
S ×4 at 0.8510 0.0756 0.4800; neighbours 4 O at 1.45–1.48 Å
O ×4 at 0.6841 0.6372 0.8998; neighbours 1 Si at 1.59 Å, 1 Y at 2.15 Å, 1 Na at 2.32 Å
O ×4 at 0.5616 0.9498 0.6904; neighbours 1 Si at 1.60 Å, 1 Y at 2.16 Å, 2 Na at 2.43–3.01 Å
O ×4 at 0.4613 0.6146 0.5539; neighbours 1 S at 1.45 Å, 1 Y at 2.19 Å
O ×4 at 0.3289 0.3927 0.1109; neighbours 1 S at 1.48 Å, 1 Sn at 2.38 Å, 1 Na at 2.48 Å
O ×4 at 0.4246 0.0541 0.2764; neighbours 1 Si at 1.66 Å, 1 Sn at 1.99 Å, 2 Na at 2.58–2.98 Å
O ×4 at 0.5402 0.3267 0.4731; neighbours 1 Si at 1.66 Å, 1 Sn at 1.94 Å, 1 Na at 2.88 Å
O ×4 at 0.7798 0.8425 0.8136; neighbours 1 S at 1.47 Å, 1 Y at 2.35 Å, 2 Na at 2.57–2.65 Å
O ×4 at 0.5821 0.8536 0.4127; neighbours 1 Si at 1.61 Å, 1 Y at 2.23 Å, 2 Na at 2.37–2.44 Å
O ×4 at 0.1747 0.0631 0.5889; neighbours 1 Si at 1.60 Å, 1 Y at 2.18 Å, 2 Na at 2.30–2.36 Å
O ×4 at 0.2418 0.2020 0.2213; neighbours 1 Si at 1.66 Å, 1 Sn at 1.99 Å, 3 Na at 2.30–2.85 Å
O ×4 at 0.4085 0.1451 0.5641; neighbours 1 Si at 1.65 Å, 1 Sn at 2.00 Å, 2 Na at 2.42–2.46 Å
O ×4 at 0.8333 0.9195 0.4362; neighbours 1 S at 1.48 Å, 1 Sn at 2.28 Å, 2 Na at 2.60 Å
Volume 266.4 Å³ per formula unit, formation energy -4932 kJ/mol

### Na10Y4Sn4Si7S5O48
Space group P1 (No. 1), 234 atoms in the conventional cell
Cell: a = 9.062 Å, b = 15.473 Å, c = 22.734 Å, α = 87.65 °, β = 89.73 °, γ = 89.96 °
Na: neighbours 5 to 8 O at 2.21–3.04 Å
Y: neighbours 6 O at 2.09–2.46 Å
Si: neighbours 4 O at 1.58–1.68 Å
Sn: neighbours 6 O at 1.91–2.55 Å
S: neighbours 4 O at 1.44–1.50 Å
O: neighbours 0 to 1 S at 1.44–1.50 Å, 0 to 1 Y at 2.09–2.46 Å, 0 to 3 Na at 2.21–3.04 Å, 0 to 1 Si at 1.58–1.68 Å, 0 to 1 Sn at 1.91–2.55 Å
Volume 1061.6 Å³ per formula unit, formation energy -18784 kJ/mol

### Na14Y4Sn4Si9S3O48
Space group P1 (No. 1), 246 atoms in the conventional cell
Cell: a = 9.039 Å, b = 15.677 Å, c = 21.757 Å, α = 90.19 °, β = 90.01 °, γ = 90.17 °
Na: neighbours 6 to 8 O at 2.19–3.04 Å
Y: neighbours 7 to 8 O at 2.11–3.15 Å
Si: neighbours 4 O at 1.59–1.67 Å
Sn: neighbours 6 O at 1.94–2.60 Å
S: neighbours 4 O at 1.44–1.52 Å
O: neighbours 0 to 1 Si at 1.59–1.67 Å, 0 to 2 Y at 2.11–3.15 Å, 0 to 4 Na at 2.19–3.04 Å, 0 to 1 S at 1.44–1.52 Å, 0 to 1 Sn at 1.94–2.60 Å
Volume 1027.6 Å³ per formula unit, formation energy -20846 kJ/mol

### Na4ZnSnSi2SO12
Space group Cc (No. 9), 84 atoms in the conventional cell
Cell: a = 15.208 Å, b = 9.029 Å, c = 8.894 Å, β = 124.52 °
Na ×4 at 0.9599 0.3781 0.2481; neighbours 7 O at 2.32–2.94 Å
Na ×4 at 0.3374 0.4360 0.8963; neighbours 8 O at 2.32–3.03 Å
Na ×4 at 0.1955 0.9376 0.6229; neighbours 7 O at 2.22–2.83 Å
Na ×4 at 0.2483 0.2486 0.4815; neighbours 6 O at 2.32–2.51 Å
Zn ×4 at 0.4006 0.2479 0.3574; neighbours 5 O at 1.96–2.14 Å
Si ×4 at 0.9997 0.0497 0.2564; neighbours 4 O at 1.59–1.66 Å
Si ×4 at 0.3510 0.1054 0.9692; neighbours 4 O at 1.58–1.67 Å
Sn ×4 at 0.1088 0.2376 0.6570; neighbours 6 O at 1.96–2.29 Å
S ×4 at 0.1439 0.5880 0.5258; neighbours 4 O at 1.45–1.50 Å
O ×4 at 0.4333 0.4454 0.3017; neighbours 1 Si at 1.59 Å, 1 Zn at 1.99 Å, 2 Na at 2.32–3.03 Å
O ×4 at 0.5299 0.1056 0.4329; neighbours 1 S at 1.45 Å, 1 Zn at 2.11 Å, 1 Na at 2.46 Å
O ×4 at 0.3307 0.1502 0.1188; neighbours 1 Si at 1.58 Å, 1 Zn at 1.96 Å, 2 Na at 2.22–2.94 Å
O ×4 at 0.0850 0.0492 0.7384; neighbours 1 Si at 1.66 Å, 1 Sn at 1.96 Å, 2 Na at 2.62–2.83 Å
O ×4 at 0.9662 0.3285 0.5170; neighbours 1 Si at 1.66 Å, 1 Sn at 1.97 Å, 2 Na at 2.38–2.88 Å
O ×4 at 0.1727 0.3794 0.8934; neighbours 1 S at 1.50 Å, 1 Sn at 2.17 Å, 1 Na at 2.54 Å
O ×4 at 0.4193 0.3480 0.5821; neighbours 1 Si at 1.61 Å, 1 Zn at 2.06 Å, 3 Na at 2.39 Å
O ×4 at 0.3427 0.0707 0.4389; neighbours 1 Si at 1.61 Å, 1 Zn at 2.14 Å, 3 Na at 2.32–2.41 Å
O ×4 at 0.2034 0.3206 0.1887; neighbours 1 S at 1.45 Å, 3 Na at 2.38–2.85 Å
O ×4 at 0.0844 0.1613 0.4253; neighbours 1 Si at 1.65 Å, 1 Sn at 2.00 Å, 3 Na at 2.38–2.58 Å
O ×4 at 0.1730 0.4300 0.5771; neighbours 1 S at 1.49 Å, 1 Sn at 2.29 Å, 3 Na at 2.41–2.92 Å
O ×4 at 0.2641 0.1902 0.7712; neighbours 1 Si at 1.67 Å, 1 Sn at 2.02 Å, 3 Na at 2.45–2.54 Å
Volume 251.6 Å³ per formula unit, formation energy -4604 kJ/mol

### Na2Zn2Sn6Si3S9O48
Space group P1 (No. 1), 210 atoms in the conventional cell
Cell: a = 8.440 Å, b = 14.571 Å, c = 22.396 Å, α = 90.05 °, β = 90.18 °, γ = 90.05 °
Na: neighbours 5 to 6 O at 2.27–2.90 Å
Zn: neighbours 5 to 6 O at 1.84–2.28 Å
Si: neighbours 4 O at 1.56–1.67 Å
Sn: neighbours 6 O at 1.89–2.17 Å
S: neighbours 4 O at 1.43–1.52 Å
O: neighbours 0 to 1 Si at 1.56–1.67 Å, 0 to 1 Zn at 1.84–2.28 Å, 0 to 1 Na at 2.27–2.90 Å, 0 to 1 Sn at 1.89–2.17 Å, 0 to 1 S at 1.43–1.52 Å
Volume 918.0 Å³ per formula unit, formation energy -12537 kJ/mol

* * *

# SnSiO3 polymorphs (±7 meV/atom)

a) Cm, 55.7 Å³ per formula unit, energy above the lowest 361 meV/atom; a = 4.885 Å, b = 4.884 Å, c = 4.667 Å, β = 90.7 °
   Si: 5 O at 1.61–1.81 Å
   Sn: 8 O at 2.38–2.70 Å
   O: 1 to 2 Si at 1.61–1.81 Å, 2 to 4 Sn at 2.38–2.70 Å
b) P2/c, 72.4 Å³ per formula unit, energy above the lowest 0 meV/atom; a = 11.352 Å, b = 6.917 Å, c = 12.926 Å, β = 121.1 °
   Si: 4 O at 1.59–1.65 Å
   Sn: 3 to 4 O at 2.05–2.54 Å
   O: 1 to 2 Si at 1.59–1.65 Å, 0 to 2 Sn at 2.05–2.54 Å

* * *

# Mg4SiSn polymorphs (±4 kJ/mol)

a) R-3m, 138.7 Å³ per formula unit, energy above the lowest 0.0 kJ/mol; a = 4.613 Å, c = 22.573 Å
   Mg (0.333, 0.667, 0.288): 1 Si at 2.74 Å, 3 Sn at 2.85 Å, 6 Mg at 3.25–3.35 Å
   Mg (0.000, 0.000, 0.128): 3 Si at 2.80 Å, 1 Sn at 2.89 Å, 6 Mg at 3.19–3.25 Å
   Si (0.333, 0.667, 0.167): 8 Mg at 2.74–2.80 Å
   Sn (0.000, 0.000, 0.000): 8 Mg at 2.85–2.89 Å

b) F-43m, 130.8 Å³ per formula unit, energy above the lowest 264.8 kJ/mol; a = 8.058 Å
   Mg (0.625, 0.625, 0.125): 6 Mg at 2.84 Å, 3 Sn at 3.34 Å
   Si (0.000, 0.500, 0.000): no near neighbours
   Sn (0.750, 0.750, 0.750): 12 Mg at 3.34 Å

* * *

# SrMg6SnO8 polymorphs (±7 meV/atom)

a) Pmm2, 201.4 Å³ per formula unit, energy above the lowest 0 meV/atom; a = 4.288 Å, b = 7.631 Å, c = 6.155 Å
   Sr: 6 O at 2.38–3.27 Å
   Mg: 5 O at 1.95–2.15 Å
   Sn: 5 O at 2.15–2.23 Å
   O: 2 to 5 Mg at 1.95–2.15 Å, 0 to 2 Sn at 2.15–2.23 Å, 0 to 2 Sr at 2.38–3.27 Å

b) Pmm2, 190.1 Å³ per formula unit, energy above the lowest 171 meV/atom; a = 4.201 Å, b = 8.400 Å, c = 5.387 Å
   Sr: 6 O at 2.27–3.02 Å
   Mg: 5 O at 1.96–2.22 Å
   Sn: 5 O at 2.13–2.25 Å
   O: 3 to 5 Mg at 1.96–2.22 Å, 0 to 2 Sn at 2.13–2.25 Å, 0 to 2 Sr at 2.27–3.02 Å

* * *

# Sr2SnO4 polymorphs (±1.1 kcal/mol)

A) Cmce, 102.1 Å³ per formula unit, energy above the lowest 0.1 kcal/mol
   Sr: 9 O at 2.40–3.20 Å
   Sn: 6 O at 2.03–2.05 Å
   O: 1 Sn at 2.05 Å, 5 Sr at 2.40–3.20 Å
   O: 2 Sn at 2.03 Å, 4 Sr at 2.64–2.83 Å
B) I4/mmm, 101.9 Å³ per formula unit, energy above the lowest 0.7 kcal/mol
   Sr: 9 O at 2.40–2.85 Å
   Sn: 6 O at 2.01–2.05 Å
   O: 1 Sn at 2.05 Å, 5 Sr at 2.40–2.85 Å
   O: 2 Sn at 2.01 Å, 4 Sr at 2.73 Å
C) P4_2/ncm, 102.2 Å³ per formula unit, energy above the lowest 0.0 kcal/mol
   Sr: 9 O at 2.40–3.12 Å
   Sn: 6 O at 2.02–2.05 Å
   O: 1 Sn at 2.05 Å, 5 Sr at 2.40–3.12 Å
   O: 2 Sn at 2.02 Å, 4 Sr at 2.73 Å
   O: 2 Sn at 2.04 Å, 4 Sr at 2.61–2.87 Å

* * *

# Isostructural Sr2ZSnO6, Z = Ti, Zr and Hf, Fm-3m (No. 225) (±0.03 eV per atom)

compound: Sr2TiSnO6, Sr2ZrSnO6, Sr2HfSnO6
a (Å): 7.922, 8.156, 8.137
Z–O distance (Å): 1.94, 2.06, 2.05
formation energy from the elements (eV per formula unit): -30.26, -31.22, -31.54

* * *

# SrMgSn polymorphs (±7 meV/atom)

a) Pnma, 86.7 Å³ per formula unit, relative energy 0 meV/atom; a = 8.128 Å, b = 4.845 Å, c = 8.804 Å
   Sr (0.489, 0.750, 0.189): 6 Sn at 3.40–4.14 Å, 6 Mg at 3.48–3.83 Å, 6 Sr at 4.12–4.84 Å
   Mg (0.852, 0.750, 0.932): 4 Sn at 2.93–3.05 Å, 6 Sr at 3.48–3.83 Å
   Sn (0.278, 0.250, 0.392): 4 Mg at 2.93–3.05 Å, 6 Sr at 3.40–4.14 Å

b) F-43m, 98.7 Å³ per formula unit, relative energy 169 meV/atom; a = 7.335 Å
   Sr (0.500, 0.500, 0.500): 4 Sn at 3.18 Å, 6 Mg at 3.67 Å
   Mg (0.000, 0.000, 0.000): 4 Sn at 3.18 Å, 6 Sr at 3.67 Å
   Sn (0.250, 0.750, 0.750): 4 Mg at 3.18 Å, 4 Sr at 3.18 Å